Crystal structure (calculated, from a machine-learned potential, ±0.03 eV per atom)

### Mn2O3F
Space group Cmmm (No. 65), 48 atoms in the conventional cell
Cell: a = 5.843 Å, b = 13.224 Å, c = 6.192 Å
Mn ×4 at 0.2654 0.0000 0.5000; neighbours 4 O at 1.82–1.89 Å, 2 F at 1.96 Å, 1 Mn at 2.74 Å
Mn ×4 at 0.0000 0.7463 0.5000; neighbours 5 O at 1.90–2.06 Å, 1 F at 2.15 Å
Mn ×2 at 0.5000 0.5000 0.0000; neighbours 6 O at 1.91–2.00 Å
Mn ×2 at 0.5000 0.0000 0.0000; neighbours 2 F at 1.84 Å, 4 O at 1.89 Å
Mn ×4 at 0.2500 0.7500 0.0000; neighbours 4 O at 1.89–1.96 Å, 2 F at 2.07 Å
O ×4 at 0.0000 0.5902 0.5000; neighbours 3 Mn at 1.82–2.06 Å
O ×8 at 0.7522 0.5000 0.1952; neighbours 3 Mn at 1.89–1.91 Å
O ×8 at 0.7500 0.7500 0.3046; neighbours 3 Mn at 1.89 Å
O ×4 at 0.5000 0.6515 0.0000; neighbours 3 Mn at 1.96–2.00 Å
F ×4 at 0.5000 0.5912 0.5000; neighbours 3 Mn at 1.96–2.15 Å
F ×4 at 0.0000 0.6392 0.0000; neighbours 3 Mn at 1.84–2.07 Å
Volume 59.8 Å³ per formula unit, formation energy -12.17 eV per formula unit

---

Crystal structures (±0.05 eV per atom)

Er11In6Si4
Space group I4/mmm (No. 139), 84 atoms in the conventional cell
Cell: a = 11.267 Å, c = 15.906 Å
Er ×16 at 0.2502 0.0000 0.6853; neighbours 3 Si at 3.00–3.14 Å, 4 In at 3.30–3.36 Å, 10 Er at 3.55–4.48 Å
Er ×16 at 0.3488 0.0000 0.8982; neighbours 3 Si at 2.91 Å, 4 In at 3.03–3.30 Å, 9 Er at 3.24–4.70 Å
Er ×8 at 0.3336 0.3336 0.0000; neighbours 4 Si at 2.77–3.28 Å, 3 In at 3.26–3.39 Å, 10 Er at 3.62–4.10 Å
Er ×4 at 0.5000 0.5000 0.3294; neighbours 8 In at 3.28–3.40 Å, 1 Si at 3.31 Å, 8 Er at 3.63–4.08 Å
In ×16 at 0.2060 0.2060 0.8294; neighbours 2 In at 2.89–2.98 Å, 8 Er at 3.03–3.39 Å
In ×8 at 0.1288 0.1288 0.0000; neighbours 4 In at 2.90–2.98 Å, 7 Er at 3.26–3.40 Å
Si ×8 at 0.5000 0.1530 0.0000; neighbours 8 Er at 2.77–3.14 Å
Si ×4 at 0.0000 0.0000 0.6211; neighbours 9 Er at 3.00–3.31 Å
Si ×4 at 0.5000 0.0000 0.7500; neighbours 8 Er at 2.91–3.00 Å
Volume 504.8 Å³ per formula unit, formation energy −15.01 eV per formula unit
Same arrangement of atoms: Ho11In6Ge4, Ho11In6Si4, Tb11In6Si4, Sm11In6Ge4

---

CaCu2N2
Space group P-4m2 (No. 115), 5 atoms in the conventional cell
Cell: a = 3.586 Å, c = 6.007 Å
Ca ×1 at 0.0000 0.0000 0.0000; neighbours 4 N at 2.39 Å
Cu ×2 at 0.5000 0.5000 0.7082; neighbours 2 N at 1.80 Å
N ×2 at 0.5000 0.0000 0.2627; neighbours 2 Cu at 1.80 Å, 2 Ca at 2.39 Å
Volume 77.3 Å³ per formula unit, formation energy 1.83 eV per formula unit

---

LiPt2Sn
Space group Fm-3m (No. 225), 16 atoms in the conventional cell
Cell: a = 6.240 Å
Li ×4 at 0.0000 0.0000 0.5000; neighbours 8 Pt at 2.70 Å, 6 Sn at 3.12 Å
Sn ×4 at 0.5000 0.5000 0.0000; neighbours 8 Pt at 2.70 Å, 6 Li at 3.12 Å
Pt ×8 at 0.7500 0.2500 0.7500; neighbours 4 Li at 2.70 Å, 4 Sn at 2.70 Å, 6 Pt at 3.12 Å
Volume 60.8 Å³ per formula unit, formation energy −2.28 eV per formula unit
Same arrangement of atoms: BeMoRu2, Sc2TcZn, TiMn2Re, LuScPd2

---

ZrCl3
Space group C2/m (No. 12), 16 atoms in the conventional cell
Cell: a = 6.297 Å, b = 10.548 Å, c = 6.062 Å, β = 90.38 °
Zr ×4 at 0.0000 0.6433 0.5000; neighbours 6 Cl at 2.48–2.65 Å
Cl ×4 at 0.1710 0.5000 0.2294; neighbours 2 Zr at 2.48 Å
Cl ×8 at 0.6777 0.3271 0.2660; neighbours 2 Zr at 2.49–2.65 Å
Volume 100.7 Å³ per formula unit, formation energy −8.02 eV per formula unit

---

Ba2Cu2NdNbO8
Space group P4/mmm (No. 123), 14 atoms in the conventional cell
Cell: a = 3.947 Å, c = 11.836 Å
Ba ×2 at 0.0000 0.0000 0.8048; neighbours 12 O at 2.81–3.04 Å
Nd ×1 at 0.0000 0.0000 0.5000; neighbours 8 O at 2.47 Å
Nb ×1 at 0.5000 0.5000 0.0000; neighbours 6 O at 1.95–1.97 Å
Cu ×2 at 0.5000 0.5000 0.3590; neighbours 5 O at 1.98–2.30 Å
O ×4 at 0.0000 0.5000 0.6254; neighbours 2 Cu at 1.98 Å, 2 Nd at 2.47 Å, 2 Ba at 2.90 Å
O ×2 at 0.5000 0.0000 0.0000; neighbours 2 Nb at 1.97 Å, 4 Ba at 3.04 Å
O ×2 at 0.5000 0.5000 0.1647; neighbours 1 Nb at 1.95 Å, 1 Cu at 2.30 Å, 4 Ba at 2.81 Å
Volume 184.4 Å³ per formula unit, formation energy −37.14 eV per formula unit
Same arrangement of atoms: Sr2Cu2GdTaO8, Sr2Cu2NdTaO8, Sr2Cu2EuTaO8, Sr2Cu2GdRuO8

---

MnH8N2SO4F3
Space group P2_1/c (No. 14), 76 atoms in the conventional cell
Cell: a = 7.337 Å, b = 11.073 Å, c = 8.725 Å, β = 91.67 °
Mn ×2 at 0.0000 0.0000 0.0000; neighbours 4 F at 1.80–2.11 Å, 2 O at 1.98 Å
Mn ×2 at 0.5000 0.0000 0.0000; neighbours 4 F at 1.80–1.96 Å, 2 O at 2.12 Å
H ×4 at 0.3201 0.2770 0.6864; neighbours 1 N at 1.02 Å
H ×4 at 0.4472 0.1556 0.6517; neighbours 1 N at 1.03 Å
H ×4 at 0.2371 0.1649 0.5757; neighbours 1 N at 1.02 Å
H ×4 at 0.2704 0.1424 0.7650; neighbours 1 N at 1.02 Å
H ×4 at 0.9407 0.3484 0.8452; neighbours 1 N at 1.03 Å
H ×4 at 0.7558 0.3548 0.7314; neighbours 1 N at 1.02 Å
H ×4 at 0.8174 0.2238 0.8156; neighbours 1 N at 1.02 Å
H ×4 at 0.7359 0.3364 0.9217; neighbours 1 N at 1.02 Å
S ×4 at 0.7510 0.0002 0.6975; neighbours 4 O at 1.45–1.51 Å
N ×4 at 0.3169 0.1854 0.6703; neighbours 4 H at 1.02 Å
N ×4 at 0.8106 0.3155 0.8278; neighbours 4 H at 1.02 Å
O ×4 at 0.3878 0.4404 0.7079; neighbours 1 S at 1.49 Å, 1 Mn at 2.12 Å
O ×4 at 0.8898 0.0590 0.8038; neighbours 1 S at 1.51 Å, 1 Mn at 1.98 Å
O ×4 at 0.8400 0.9096 0.6051; neighbours 1 S at 1.45 Å
O ×4 at 0.6675 0.0959 0.6055; neighbours 1 S at 1.45 Å
F ×4 at 0.0276 0.3443 0.5564; neighbours 1 Mn at 1.80 Å
F ×4 at 0.5317 0.1564 0.9514; neighbours 1 Mn at 1.80 Å
F ×4 at 0.2581 0.0030 0.8987; neighbours 2 Mn at 1.96–2.11 Å
Volume 177.1 Å³ per formula unit, formation energy −25.17 eV per formula unit

---

Ca2InH4P3O13
Space group C2/c (No. 15), 92 atoms in the conventional cell
Cell: a = 7.484 Å, b = 15.773 Å, c = 9.231 Å, β = 112.84 °
Ca ×8 at 0.2714 0.0087 0.5635; neighbours 9 O at 2.26–3.00 Å
In ×4 at 0.2500 0.2500 0.5000; neighbours 6 O at 2.10–2.14 Å
P ×8 at 0.1738 0.3516 0.1485; neighbours 4 O at 1.52–1.58 Å
P ×4 at 0.0000 0.0997 0.2500; neighbours 4 O at 1.51–1.55 Å
H ×8 at 0.3800 0.3084 0.0455; neighbours 1 O at 0.98 Å
H ×8 at 0.4185 0.1308 0.2855; neighbours 1 O at 0.97 Å
O ×8 at 0.2486 0.3403 0.3265; neighbours 1 P at 1.53 Å, 1 In at 2.14 Å, 1 Ca at 2.62 Å
O ×8 at 0.1868 0.1524 0.3334; neighbours 1 P at 1.55 Å, 1 In at 2.10 Å, 1 Ca at 3.00 Å
O ×8 at 0.0494 0.2778 0.0553; neighbours 1 P at 1.53 Å, 1 In at 2.14 Å
O ×8 at 0.0311 0.0454 0.1266; neighbours 1 P at 1.51 Å, 2 Ca at 2.26–2.34 Å
O ×8 at 0.3451 0.3589 0.0898; neighbours 1 H at 0.98 Å, 1 P at 1.58 Å, 1 Ca at 2.72 Å
O ×4 at 0.5000 0.0952 0.2500; neighbours 2 H at 0.97 Å, 2 Ca at 2.51 Å
O ×8 at 0.0825 0.4389 0.1113; neighbours 1 P at 1.52 Å, 3 Ca at 2.34–2.89 Å
Volume 251.0 Å³ per formula unit, formation energy −55.51 eV per formula unit

---

K2LiTlBr6
Space group Fm-3m (No. 225), 40 atoms in the conventional cell
Cell: a = 10.676 Å
K ×8 at 0.2500 0.2500 0.2500; neighbours 12 Br at 3.77 Å
Li ×4 at 0.0000 0.5000 0.5000; neighbours 6 Br at 2.65 Å
Tl ×4 at 0.5000 0.0000 0.0000; neighbours 6 Br at 2.69 Å
Br ×24 at 0.7517 0.5000 0.5000; neighbours 1 Li at 2.65 Å, 1 Tl at 2.69 Å, 4 K at 3.77 Å
Volume 304.2 Å³ per formula unit, formation energy −13.30 eV per formula unit
Same arrangement of atoms: Pb2AlVO6, Cs2RbYCl6, Sr2ZrWO6, Ba2CrMoO6